# Crystal structures (computed, machine-learned potential, ±5 kJ/mol per atom)

### Er2IrRh
Space group Fm-3m (No. 225), 16 atoms in the conventional cell
Cell: a = 6.720 Å
Er ×8 at 0.7500 0.2500 0.2500
Ir ×4 at 0.0000 0.0000 0.0000
Rh ×4 at 0.5000 0.5000 0.5000
Volume 75.9 Å³ per formula unit, formation energy -349 kJ/mol

---

### ErIrSb
Space group Pnma (No. 62), 12 atoms in the conventional cell
Cell: a = 7.016 Å, b = 4.467 Å, c = 7.785 Å
Er ×4 at 0.5094 0.2500 0.8040
Sb ×4 at 0.6822 0.2500 0.4108
Ir ×4 at 0.7909 0.2500 0.0865
Volume 61.0 Å³ per formula unit, formation energy -291 kJ/mol

---

### ErIr2Si2
Space group I4/mmm (No. 139), 10 atoms in the conventional cell
Cell: a = 4.037 Å, c = 9.825 Å
Er ×2 at 0.0000 0.0000 0.0000
Si ×4 at 0.0000 0.0000 0.6210
Ir ×4 at 0.5000 0.0000 0.7500
Volume 80.1 Å³ per formula unit, formation energy -518 kJ/mol

---

### ErIrSn
Space group P-62m (No. 189), 9 atoms in the conventional cell
Cell: a = 7.416 Å, c = 3.819 Å
Er ×3 at 0.4031 0.4031 0.0000
Sn ×3 at 0.7376 0.7376 0.5000
Ir ×2 at 0.6667 0.3333 0.5000
Ir ×1 at 0.0000 0.0000 0.0000
Volume 60.6 Å³ per formula unit, formation energy -271 kJ/mol

---

### Er7Ir2Te2
Space group Imm2 (No. 44), 22 atoms in the conventional cell
Cell: a = 3.922 Å, b = 15.415 Å, c = 9.239 Å
Er ×4 at 0.5000 0.8683 0.0844
Er ×4 at 0.5000 0.6844 0.8740
Er ×4 at 0.0000 0.1474 0.7379
Er ×2 at 0.5000 0.0000 0.4998
Te ×2 at 0.0000 0.0000 0.2363
Te ×2 at 0.5000 0.0000 0.8371
Ir ×4 at 0.0000 0.2615 0.0718
Volume 279.3 Å³ per formula unit, formation energy -1055 kJ/mol

---

### K3Er
Space group Fm-3m (No. 225), 16 atoms in the conventional cell
Cell: a = 9.876 Å
K ×8 at 0.7500 0.7500 0.7500
K ×4 at 0.0000 0.5000 0.5000
Er ×4 at 0.0000 0.0000 0.5000
Volume 240.8 Å³ per formula unit, formation energy 211 kJ/mol

---

### K2ErN5O15
Space group P2_1/c (No. 14), 92 atoms in the conventional cell
Cell: a = 7.829 Å, b = 11.786 Å, c = 13.945 Å, β = 104.49 °
K ×4 at 0.7772 0.8393 0.5270
K ×4 at 0.3945 0.8754 0.8943
Er ×4 at 0.2294 0.9442 0.2296
N ×4 at 0.5817 0.5143 0.8398
N ×4 at 0.3824 0.7948 0.1144
N ×4 at 0.1153 0.6413 0.8935
N ×4 at 0.1263 0.4143 0.3812
N ×4 at 0.7645 0.8154 0.7991
O ×4 at 0.0129 0.3363 0.3732
O ×4 at 0.7558 0.6190 0.3699
O ×4 at 0.9288 0.0080 0.1593
O ×4 at 0.2708 0.9902 0.6143
O ×4 at 0.8315 0.2949 0.1670
O ×4 at 0.2805 0.4001 0.4252
O ×4 at 0.5531 0.2700 0.9348
O ×4 at 0.4716 0.5643 0.8792
O ×4 at 0.4761 0.5075 0.2518
O ×4 at 0.9226 0.1790 0.5339
O ×4 at 0.7779 0.6361 0.2201
O ×4 at 0.3720 0.7715 0.2012
O ×4 at 0.6794 0.1092 0.9192
O ×4 at 0.8949 0.4629 0.1288
O ×4 at 0.2407 0.2871 0.1938
Volume 311.4 Å³ per formula unit, formation energy -2339 kJ/mol

---

### KErO3
Space group Pm-3m (No. 221), 5 atoms in the conventional cell
Cell: a = 4.351 Å
K ×1 at 0.0000 0.0000 0.0000
Er ×1 at 0.5000 0.5000 0.5000
O ×3 at 0.5000 0.5000 0.0000
Volume 82.4 Å³ per formula unit, formation energy -977 kJ/mol